# Mixtures of solids and their lowest-energy products at 0 K (computed, machine-learned potential)

3 OsTe2 + 4 Tm → 3 Os + 2 Tm2Te3   -1416 ± 50 kJ/mol
ThO2 + 15 Be → 2 BeO + Be13Th   -232 ± 30 kJ/mol
CeBr3 + Mn: no products of lower energy found
Nd2Se3 + Lu → LuSe + 2 NdSe   -120 ± 20 kJ/mol

* * *

H2O + SrO = SrH2O2   -76 ± 16 kJ/mol
3 NbBr5 + 7 Ag = 7 AgBr + Nb3Br8   -203 ± 50 kJ/mol
CsBr + Ho: no products of lower energy found
PmBr3 + BiBr3: no products of lower energy found
MoS2 + Pb: no products of lower energy found
3 CdCl2 + 2 Ce = 3 Cd + 2 CeCl3   -934 ± 20 kJ/mol

* * *

NdCl3 + Fe: no products of lower energy found

ZnF2 + VF5: no products of lower energy found

2 Tl2Te + In = 3 Tl + TlInTe2
Formation energies (eV): Tl2Te -0.76; In 0.00; Tl 0.00; TlInTe2 -1.70.
ΔE = 3×(0.00) + 1×(-1.70) − 2×(-0.76) − 1×(0.00) = -0.18 ± 0.3 eV

LiBr + ThBr4: no products of lower energy found

* * *

AlF3 + Ti: no products of lower energy found
15 Sm2Se3 + 4 As2Se3 ⟶ 8 As + 3 Sm10Se19   -212 ± 150 kJ/mol
3 SnSe2 + 4 Al ⟶ 3 Sn + 2 Al2Se3   -641 ± 50 kJ/mol

* * *

TlCl3 + Y ⟶ Tl + YCl3   -705 ± 10 kJ/mol
InI3 + 3 Li ⟶ In + 3 LiI   -593 ± 13 kJ/mol
Sc2O3 + V: no products of lower energy found

* * *

3 TlCl + Tm -> 3 Tl + TmCl3
Formation energies (kcal/mol): TlCl −48.404; Tm 0.000; Tl 0.000; TmCl3 −239.698.
ΔE = 3×(0.000) + 1×(−239.698) − 3×(−48.404) − 1×(0.000) ≈ −94 ± 3 kcal/mol

3 PuF4 + 4 Er -> 3 Pu + 4 ErF3
Formation energies (kcal/mol): PuF4 −438; Er 0; Pu 0; ErF3 −408.
ΔE = 3×(0) + 4×(−408) − 3×(−438) − 4×(0) = −318 ± 9 kcal/mol